# Relaxed crystal structures (calculated, from a machine-learned potential, ±0.05 eV/atom)

Li2Co2TiO5
Space group C2 (No. 5), 40 atoms in the conventional cell
Cell: a = 5.069 Å, b = 14.632 Å, c = 5.085 Å, β = 109.82 °
Li ×2 at 0.5000 0.5994 0.5000
Li ×2 at 0.0000 0.5013 0.5000
Li ×2 at 0.0000 0.6003 0.0000
Li ×2 at 0.0000 0.7936 0.0000
Ti ×2 at 0.0000 0.6914 0.5000
Ti ×2 at 0.0000 0.9963 0.0000
Co ×2 at 0.5000 0.8008 0.5000
Co ×2 at 0.5000 0.6989 0.0000
Co ×2 at 0.5000 0.9006 0.0000
Co ×2 at 0.0000 0.9023 0.5000
O ×4 at 0.2436 0.9072 0.2405
O ×4 at 0.2431 0.7957 0.7408
O ×4 at 0.7537 0.6011 0.2526
O ×4 at 0.7306 0.5003 0.7694
O ×4 at 0.7663 0.7007 0.7305
Volume 88.7 Å³ per formula unit, formation energy -2.188 eV/atom

---

Li3CrFe2O6
Space group C2/m (No. 12), 24 atoms in the conventional cell
Cell: a = 12.761 Å, b = 2.919 Å, c = 5.856 Å, β = 103.52 °
Li ×2 at 0.0000 0.0000 0.5000
Li ×4 at 0.3346 0.0000 0.1669
Cr ×2 at 0.0000 0.0000 0.0000
Fe ×4 at 0.3335 0.0000 0.6679
O ×4 at 0.3395 0.5000 0.9079
O ×4 at 0.1706 0.0000 0.5726
O ×4 at 0.0039 0.5000 0.2341
Volume 106.1 Å³ per formula unit, formation energy -2.110 eV/atom

---

BaReN3
Space group C2/c (No. 15), 40 atoms in the conventional cell
Cell: a = 11.042 Å, b = 11.246 Å, c = 6.104 Å, β = 102.21 °
Ba ×4 at 0.0000 0.3304 0.7500
Ba ×4 at 0.0000 0.0984 0.2500
Re ×8 at 0.7873 0.4163 0.2384
N ×8 at 0.3736 0.3921 0.3210
N ×8 at 0.1592 0.4786 0.5171
N ×8 at 0.1384 0.7173 0.6786
Volume 92.6 Å³ per formula unit, formation energy -0.406 eV/atom